# Crystal structure (calculated, ±1.2 kcal/mol per atom)

### H3ClO5
Space group P2_12_12_1 (No. 19), 36 atoms in the conventional cell
Cell: a = 5.739 Å, b = 7.009 Å, c = 8.762 Å
H ×4 at 0.3626 0.4245 0.2217; neighbours 1 O at 0.99 Å
H ×4 at 0.2965 0.4635 0.8435; neighbours 1 O at 0.98 Å
H ×4 at 0.3128 0.7004 0.8375; neighbours 1 O at 0.99 Å
Cl ×4 at 0.2628 0.0609 0.9325; neighbours 4 O at 1.42–1.45 Å
O ×4 at 0.2979 0.2100 0.8217; neighbours 1 Cl at 1.44 Å
O ×4 at 0.3035 0.1298 0.0828; neighbours 1 Cl at 1.42 Å
O ×4 at 0.0255 0.9903 0.9212; neighbours 1 Cl at 1.45 Å
O ×4 at 0.9212 0.5935 0.1020; neighbours 1 Cl at 1.44 Å
O ×4 at 0.2165 0.5843 0.8221; neighbours 3 H at 0.98 Å
Volume 88.1 Å³ per formula unit, formation energy -106 kcal/mol

# Crystal structures (±0.03 eV/atom)

LiCrVP4O14
Space group P1 (No. 1), 21 atoms in the conventional cell
Cell: a = 4.765 Å, b = 6.875 Å, c = 7.911 Å, α = 90.21 °, β = 90.78 °, γ = 107.47 °
Li ×1 at 0.1582 0.6751 0.6317; neighbours 4 O at 1.91–2.07 Å
V ×1 at 0.7795 0.2704 0.4916; neighbours 6 O at 1.83–1.99 Å
Cr ×1 at 0.2127 0.7267 0.0004; neighbours 6 O at 1.94–2.02 Å
P ×1 at 0.5992 0.4843 0.8215; neighbours 4 O at 1.49–1.60 Å
P ×1 at 0.7891 0.9075 0.2211; neighbours 4 O at 1.50–1.63 Å
P ×1 at 0.2261 0.0939 0.7207; neighbours 4 O at 1.50–1.58 Å
P ×1 at 0.3926 0.5194 0.3145; neighbours 4 O at 1.49–1.58 Å
O ×1 at 0.9691 0.1684 0.6653; neighbours 1 P at 1.52 Å, 1 V at 1.88 Å
O ×1 at 0.8664 0.1033 0.3258; neighbours 1 P at 1.52 Å, 1 V at 1.87 Å
O ×1 at 0.8200 0.5403 0.9617; neighbours 1 P at 1.49 Å, 1 Cr at 1.94 Å
O ×1 at 0.7418 0.4850 0.6486; neighbours 1 P at 1.53 Å, 1 V at 1.98 Å, 1 Li at 2.03 Å
O ×1 at 0.5805 0.3743 0.3342; neighbours 1 P at 1.53 Å, 1 V at 1.83 Å
O ×1 at 0.4161 0.0816 0.5693; neighbours 1 P at 1.53 Å, 1 V at 1.94 Å
O ×1 at 0.4140 0.2521 0.8543; neighbours 2 P at 1.58–1.60 Å
O ×1 at 0.6024 0.7414 0.3551; neighbours 2 P at 1.58–1.63 Å
O ×1 at 0.5995 0.9079 0.0681; neighbours 1 P at 1.50 Å, 1 Cr at 1.96 Å
O ×1 at 0.3846 0.6081 0.8113; neighbours 1 P at 1.52 Å, 1 Li at 1.91 Å, 1 Cr at 2.00 Å
O ×1 at 0.2727 0.5105 0.1391; neighbours 1 P at 1.49 Å, 1 Cr at 1.94 Å
O ×1 at 0.1616 0.4827 0.4514; neighbours 1 P at 1.52 Å, 1 Li at 1.95 Å, 1 V at 1.99 Å
O ×1 at 0.1249 0.8913 0.8071; neighbours 1 P at 1.50 Å, 1 Cr at 2.02 Å, 1 Li at 2.07 Å
O ×1 at 0.0650 0.8530 0.1853; neighbours 1 P at 1.50 Å, 1 Cr at 1.94 Å
Volume 247.2 Å³ per formula unit, formation energy −2.505 eV/atom

---

Mn2PO5
Space group Imma (No. 74), 32 atoms in the conventional cell
Cell: a = 5.412 Å, b = 5.464 Å, c = 12.358 Å
Mn ×4 at 0.7500 0.2500 0.2500; neighbours 6 O at 1.91–2.11 Å, 2 Mn at 2.71 Å
Mn ×4 at 0.0000 0.5000 0.0000; neighbours 6 O at 2.09–2.22 Å, 2 Mn at 2.73 Å
P ×4 at 0.5000 0.2500 0.8780; neighbours 4 O at 1.52–1.55 Å
O ×8 at 0.7344 0.7500 0.0542; neighbours 1 P at 1.52 Å, 2 Mn at 2.09 Å
O ×8 at 0.0000 0.9872 0.3097; neighbours 1 P at 1.55 Å, 2 Mn at 2.11 Å
O ×4 at 0.0000 0.2500 0.1411; neighbours 4 Mn at 1.91–2.22 Å
Volume 91.4 Å³ per formula unit, formation energy −2.341 eV/atom

---

LiZn4Sn4O8
Space group Cm (No. 8), 34 atoms in the conventional cell
Cell: a = 16.513 Å, b = 3.317 Å, c = 11.937 Å, β = 129.08 °
Li ×2 at 0.2487 0.5000 0.3651; neighbours 1 O at 1.90 Å
Zn ×2 at 0.4094 0.5000 0.3228; neighbours 4 O at 1.98–2.01 Å
Zn ×2 at 0.1337 0.0000 0.7197; neighbours 4 O at 1.93–1.97 Å
Zn ×2 at 0.8653 0.5000 0.0897; neighbours 4 O at 2.06–2.08 Å
Zn ×2 at 0.6488 0.0000 0.9619; neighbours 4 O at 1.93–2.11 Å
Sn ×2 at 0.4192 0.0000 0.6145; neighbours 3 O at 2.08–2.18 Å
Sn ×2 at 0.1084 0.0000 0.1523; neighbours 2 O at 2.04 Å
Sn ×2 at 0.3552 0.5000 0.8430; neighbours 3 O at 2.04–2.16 Å
Sn ×2 at 0.1297 0.5000 0.4509; neighbours 3 O at 2.04–2.07 Å
O ×2 at 0.1220 0.0000 0.5482; neighbours 1 Zn at 1.93 Å, 2 Sn at 2.07 Å
O ×2 at 0.5832 0.5000 0.9610; neighbours 2 Zn at 1.98 Å, 1 Sn at 2.05 Å
O ×2 at 0.9551 0.0000 0.0636; neighbours 2 Sn at 2.04 Å
O ×2 at 0.3959 0.5000 0.4785; neighbours 1 Li at 1.90 Å, 1 Zn at 2.01 Å, 2 Sn at 2.18 Å
O ×2 at 0.5806 0.0000 0.7415; neighbours 3 Zn at 1.97–2.11 Å, 1 Sn at 2.08 Å
O ×2 at 0.2992 0.5000 0.1066; neighbours 4 Zn at 1.93–2.06 Å
O ×2 at 0.9709 0.5000 0.3139; neighbours 3 Zn at 1.98–2.08 Å, 1 Sn at 2.04 Å
O ×2 at 0.2860 0.0000 0.8709; neighbours 2 Zn at 1.97–2.06 Å, 2 Sn at 2.16 Å
Volume 253.8 Å³ per formula unit, formation energy −1.492 eV/atom

---

CsSrCl3
Space group Cm (No. 8), 10 atoms in the conventional cell
Cell: a = 7.924 Å, b = 7.937 Å, c = 5.606 Å, β = 90.09 °
Cs ×2 at 0.5030 0.5000 0.0063; neighbours 12 Cl at 3.89–4.03 Å
Sr ×2 at 1.0000 0.5000 0.5128; neighbours 6 Cl at 2.80 Å
Cl ×4 at 0.2509 0.2512 0.5161; neighbours 2 Sr at 2.80 Å, 4 Cs at 3.92–4.01 Å
Cl ×2 at 0.9944 0.5000 0.0132; neighbours 2 Sr at 2.80 Å, 4 Cs at 3.89–4.03 Å
Volume 176.3 Å³ per formula unit, formation energy −2.646 eV/atom